## Crystal structures (calculated, machine-learned potential, ±0.05 eV per atom)

### CeRh3BSi
Space group P-6m2 (No. 187), 6 atoms in the conventional cell
Cell: a = 5.502 Å, c = 3.393 Å
Ce ×1 at 0.6667 0.3333 0.0000; neighbours 3 Si at 3.18 Å, 3 B at 3.18 Å, 12 Rh at 3.23 Å, 2 Ce at 3.39 Å
Si ×1 at 0.3333 0.6667 0.0000; neighbours 6 Rh at 2.37 Å, 3 Ce at 3.18 Å
B ×1 at 0.0000 0.0000 0.0000; neighbours 6 Rh at 2.28 Å, 3 Ce at 3.18 Å
Rh ×3 at 0.1602 0.3205 0.5000; neighbours 2 B at 2.28 Å, 2 Si at 2.37 Å, 6 Rh at 2.64–3.39 Å, 4 Ce at 3.23 Å
Volume 88.9 Å³ per formula unit, formation energy -4.92 eV per formula unit

---

### CeRu2B2
Space group Fddd (No. 70), 40 atoms in the conventional cell, origin choice 2
Cell: a = 6.483 Å, b = 9.048 Å, c = 9.985 Å
Ce ×8 at 0.1250 0.6250 0.6250; neighbours 6 B at 2.87–3.04 Å, 10 Ru at 3.00–3.63 Å, 4 Ce at 3.74 Å
B ×16 at 0.1250 0.9427 0.6250; neighbours 4 Ru at 2.07–2.14 Å, 3 Ce at 2.87–3.04 Å
Ru ×16 at 0.1250 0.1250 0.4882; neighbours 4 B at 2.07–2.14 Å, 3 Ru at 2.73–2.79 Å, 5 Ce at 3.00–3.63 Å
Volume 73.2 Å³ per formula unit, formation energy -2.64 eV per formula unit

---

### CeRu3B2
Space group P6/mmm (No. 191), 6 atoms in the conventional cell
Cell: a = 5.485 Å, c = 3.014 Å
Ce ×1 at 0.0000 0.0000 0.0000; neighbours 2 Ce at 3.01 Å, 12 Ru at 3.13 Å, 6 B at 3.17 Å
B ×2 at 0.3333 0.6667 0.0000; neighbours 6 Ru at 2.19 Å, 3 Ce at 3.17 Å
Ru ×3 at 0.5000 0.0000 0.5000; neighbours 4 B at 2.19 Å, 6 Ru at 2.74–3.01 Å, 4 Ce at 3.13 Å
Volume 78.5 Å³ per formula unit, formation energy -2.90 eV per formula unit

---

### CeRu4B4
Space group I4_1/acd (No. 142), 72 atoms in the conventional cell, origin choice 2
Cell: a = 7.453 Å, c = 15.046 Å
Ce ×8 at 0.5000 0.7500 0.1250; neighbours 12 Ru at 2.91–3.21 Å, 12 B at 2.97–3.18 Å
B ×32 at 0.3325 0.8937 0.9568; neighbours 1 B at 1.79 Å, 5 Ru at 2.13–2.27 Å, 3 Ce at 2.97–3.18 Å
Ru ×32 at 0.3854 0.1020 0.0636; neighbours 5 B at 2.13–2.27 Å, 6 Ru at 2.70–3.11 Å, 3 Ce at 2.91–3.21 Å
Volume 104.5 Å³ per formula unit, formation energy -4.50 eV per formula unit

---

### CeBS3
Space group Pna2_1 (No. 33), 20 atoms in the conventional cell
Cell: a = 7.590 Å, b = 5.973 Å, c = 8.870 Å
Ce ×4 at 0.3867 0.4289 0.7438; neighbours 9 S at 2.87–3.24 Å
B ×4 at 0.8538 0.5954 0.5727; neighbours 3 S at 1.80–1.82 Å
S ×4 at 0.5002 0.0942 0.2330; neighbours 1 B at 1.80 Å, 3 Ce at 2.98–3.24 Å
S ×4 at 0.6752 0.3384 0.9511; neighbours 1 B at 1.82 Å, 3 Ce at 2.91–2.98 Å
S ×4 at 0.7972 0.8633 0.0402; neighbours 1 B at 1.82 Å, 3 Ce at 2.87–3.03 Å
Volume 100.5 Å³ per formula unit, formation energy -7.64 eV per formula unit

---

### CeSmB12
Space group P4/mmm (No. 123), 14 atoms in the conventional cell
Cell: a = 5.834 Å, c = 4.125 Å
Ce ×1 at 0.0000 0.0000 0.0000; neighbours 24 B at 3.03 Å, 2 Ce at 4.12 Å, 4 Sm at 4.13 Å
Sm ×1 at 0.5000 0.5000 0.0000; neighbours 24 B at 3.03 Å, 2 Sm at 4.12 Å, 4 Ce at 4.13 Å
B ×4 at 0.5000 0.0000 0.1999; neighbours 5 B at 1.65–1.75 Å, 2 Sm at 3.03 Å, 2 Ce at 3.03 Å
B ×8 at 0.6498 0.1503 0.5000; neighbours 5 B at 1.65–1.75 Å, 2 Sm at 3.03 Å, 2 Ce at 3.03 Å
Volume 140.4 Å³ per formula unit, formation energy -7.56 eV per formula unit


## Ba4Ce2O7 polymorphs (±7 meV/atom)

A) P2_1/c, 259.0 Å³ per formula unit, relative energy 0 meV/atom; a = 18.945 Å, b = 11.019 Å, c = 7.447 Å, β = 91.4 °
   Ba: 5 to 8 O at 2.49–3.56 Å
   Ce: 5 to 6 O at 2.20–3.25 Å
   O: 1 to 3 Ce at 2.20–3.25 Å, 3 to 5 Ba at 2.49–3.56 Å
B) Cmce, 259.8 Å³ per formula unit, relative energy 9 meV/atom; a = 14.459 Å, b = 6.384 Å, c = 11.257 Å
   Ba: 6 O at 2.61–2.95 Å
   Ce: 5 O at 2.26–2.38 Å
   O: 1 to 2 Ce at 2.26–2.38 Å, 2 to 4 Ba at 2.61–2.95 Å


## BaMg14Ce polymorphs

a) P-4m2, 409.9 Å³ per formula unit, relative energy 0 meV/atom; a = 7.213 Å, c = 7.880 Å
   Ba (0.000, 0.000, 0.500): 14 Mg at 3.41–3.94 Å, 4 Ce at 5.10 Å
   Ce (0.500, 0.500, 0.500): 14 Mg at 3.34–3.94 Å, 4 Ba at 5.10 Å
   Mg (0.500, 0.500, 0.000): 8 Mg at 3.06 Å, 2 Ce at 3.94 Å
   Mg (0.000, 0.000, 0.000): 8 Mg at 3.14 Å, 2 Ba at 3.94 Å
   Mg (0.000, 0.500, 0.523): 9 Mg at 3.21–3.48 Å, 2 Ce at 3.61 Å, 2 Ba at 3.61 Å
   Mg (0.000, 0.500, 0.930): 9 Mg at 3.08–3.22 Å
   Mg (0.774, 0.717, 0.221): 8 Mg at 3.06–3.48 Å, 1 Ce at 3.34 Å, 1 Ba at 3.41 Å

b) P-6m2, 418.6 Å³ per formula unit, relative energy 62 meV/atom; a = 6.802 Å, c = 10.447 Å
   Ba (0.000, 0.000, 0.500): 12 Mg at 3.39 Å, 2 Ce at 5.22 Å
   Ce (0.000, 0.000, 0.000): 12 Mg at 3.28–3.40 Å, 2 Ba at 5.22 Å
   Mg (0.010, 0.505, 0.000): 10 Mg at 3.16–3.50 Å, 2 Ce at 3.40 Å
   Mg (0.018, 0.509, 0.500): 8 Mg at 3.22–3.32 Å, 2 Ba at 3.40 Å
   Mg (0.176, 0.824, 0.243): 8 Mg at 3.16–3.40 Å, 1 Ce at 3.28 Å, 1 Ba at 3.39 Å
   Mg (0.667, 0.333, 0.251): 12 Mg at 3.31–3.40 Å


## Crystal structures (±0.03 eV/atom)

Ba2CeWO6
Space group Fm-3m (No. 225), 40 atoms in the conventional cell
Cell: a = 8.538 Å
Ba ×8; neighbours 12 O at 3.02 Å
Ce ×4; neighbours 6 O at 2.31 Å
W ×4; neighbours 6 O at 1.96 Å
O ×24; neighbours 1 W at 1.96 Å, 1 Ce at 2.31 Å, 4 Ba at 3.02 Å
Volume 155.6 Å³ per formula unit, formation energy -3.050 eV/atom

Ba2CeZrO6
Space group P4/mmm (No. 123), 10 atoms in the conventional cell
Cell: a = 4.294 Å, c = 8.659 Å
Ba ×2; neighbours 12 O at 2.97–3.13 Å
Ce ×1; neighbours 6 O at 2.15–2.27 Å
Zr ×1; neighbours 6 O at 2.06–2.15 Å
O ×2; neighbours 1 Zr at 2.06 Å, 1 Ce at 2.27 Å, 4 Ba at 3.04 Å
O ×2; neighbours 2 Ce at 2.15 Å, 4 Ba at 3.13 Å
O ×2; neighbours 2 Zr at 2.15 Å, 4 Ba at 2.97 Å
Volume 159.7 Å³ per formula unit, formation energy -3.551 eV/atom

Ba5Ce4ZrO15
Space group Cmmm (No. 65), 50 atoms in the conventional cell
Cell: a = 6.183 Å, b = 31.107 Å, c = 4.352 Å
Ba ×4; neighbours 12 O at 2.80–3.52 Å
Ba ×4; neighbours 12 O at 2.86–3.54 Å
Ba ×2; neighbours 12 O at 2.83–3.10 Å
Ce ×4; neighbours 6 O at 2.19–2.26 Å
Ce ×4; neighbours 6 O at 2.19–2.23 Å
Zr ×2; neighbours 6 O at 2.08–2.18 Å
O ×8; neighbours 2 Ce at 2.19 Å, 4 Ba at 3.17–3.21 Å
O ×8; neighbours 1 Zr at 2.08 Å, 1 Ce at 2.26 Å, 4 Ba at 2.96–3.10 Å
O ×4; neighbours 2 Ce at 2.23 Å, 4 Ba at 3.03 Å
O ×4; neighbours 2 Ce at 2.19 Å, 4 Ba at 2.80–3.54 Å
O ×4; neighbours 2 Ce at 2.19 Å, 4 Ba at 2.83–3.52 Å
O ×2; neighbours 2 Zr at 2.18 Å, 4 Ba at 2.86–3.09 Å
Volume 418.5 Å³ per formula unit, formation energy -3.497 eV/atom

Ba5Ce4ZrO15
Space group P-1 (No. 2), 50 atoms in the conventional cell
Cell: a = 6.122 Å, b = 6.128 Å, c = 25.279 Å, α = 83.14 °, β = 83.20 °, γ = 60.62 °
Ba ×2; neighbours 12 O at 2.63–3.55 Å
Ba ×2; neighbours 12 O at 2.63–3.55 Å
Ba ×2; neighbours 12 O at 2.73–3.45 Å
Ba ×2; neighbours 12 O at 2.65–3.53 Å
Ba ×2; neighbours 12 O at 2.71–3.47 Å
Ce ×2; neighbours 6 O at 2.21–2.26 Å
Ce ×2; neighbours 6 O at 2.23 Å
Ce ×1; neighbours 6 O at 2.24 Å
Ce ×2; neighbours 6 O at 2.22–2.24 Å
Ce ×1; neighbours 6 O at 2.22 Å
Zr ×2; neighbours 6 O at 2.10–2.12 Å
O ×2; neighbours 2 Ce at 2.22 Å, 4 Ba at 2.78–3.50 Å
O ×2; neighbours 2 Ce at 2.22 Å, 4 Ba at 2.74–3.50 Å
O ×2; neighbours 1 Zr at 2.12 Å, 1 Ce at 2.25 Å, 4 Ba at 2.82–3.32 Å
O ×2; neighbours 2 Ce at 2.23 Å, 4 Ba at 2.78–3.39 Å
O ×2; neighbours 1 Zr at 2.10 Å, 1 Ce at 2.24 Å, 4 Ba at 2.81–3.33 Å
O ×2; neighbours 2 Ce at 2.23 Å, 4 Ba at 2.75–3.53 Å
O ×2; neighbours 2 Ce at 2.23 Å, 4 Ba at 2.75–3.48 Å
O ×2; neighbours 1 Zr at 2.11 Å, 1 Ce at 2.24 Å, 4 Ba at 2.83–3.29 Å
O ×2; neighbours 2 Ce at 2.21 Å, 4 Ba at 2.78–3.44 Å
O ×2; neighbours 1 Zr at 2.11 Å, 1 Ce at 2.26 Å, 4 Ba at 2.80–3.30 Å
O ×2; neighbours 2 Ce at 2.22–2.24 Å, 4 Ba at 2.65–3.53 Å
O ×2; neighbours 2 Ce at 2.24 Å, 4 Ba at 2.63–3.55 Å
O ×2; neighbours 2 Ce at 2.23 Å, 4 Ba at 2.63–3.55 Å
O ×2; neighbours 1 Zr at 2.10 Å, 1 Ce at 2.25 Å, 4 Ba at 2.71–3.47 Å
O ×2; neighbours 1 Zr at 2.12 Å, 1 Ce at 2.24 Å, 4 Ba at 2.73–3.45 Å
Volume 409.3 Å³ per formula unit, formation energy -3.534 eV/atom

Ba5Ce4ZrO15
Space group C2/m (No. 12), 100 atoms in the conventional cell
Cell: a = 20.490 Å, b = 6.125 Å, c = 15.076 Å, β = 120.10 °
Ba ×4; neighbours 12 O at 2.62–3.53 Å
Ba ×4; neighbours 12 O at 2.65–3.43 Å
Ba ×4; neighbours 12 O at 2.70–3.48 Å
Ba ×4; neighbours 11 O at 2.71–3.34 Å
Ba ×4; neighbours 11 O at 2.67–3.36 Å
Ce ×4; neighbours 6 O at 2.21–2.26 Å
Ce ×4; neighbours 6 O at 2.22–2.25 Å
Ce ×2; neighbours 6 O at 2.21–2.28 Å
Ce ×4; neighbours 6 O at 2.22–2.24 Å
Ce ×2; neighbours 6 O at 2.22 Å
Zr ×4; neighbours 6 O at 2.11–2.13 Å
O ×8; neighbours 1 Zr at 2.11 Å, 1 Ce at 2.26 Å, 4 Ba at 2.78–3.31 Å
O ×8; neighbours 1 Zr at 2.11 Å, 1 Ce at 2.25 Å, 4 Ba at 2.79–3.26 Å
O ×8; neighbours 2 Ce at 2.21 Å, 4 Ba at 2.77–3.44 Å
O ×8; neighbours 2 Ce at 2.22 Å, 4 Ba at 2.79–3.43 Å
O ×8; neighbours 2 Ce at 2.22 Å, 4 Ba at 2.76–3.48 Å
O ×4; neighbours 2 Ce at 2.22–2.24 Å, 4 Ba at 2.70–3.53 Å
O ×4; neighbours 2 Ce at 2.21 Å, 3 Ba at 2.65–3.11 Å
O ×4; neighbours 2 Ce at 2.22 Å, 3 Ba at 2.62–3.11 Å
O ×4; neighbours 1 Zr at 2.11 Å, 1 Ce at 2.28 Å, 4 Ba at 2.67–3.41 Å
O ×4; neighbours 1 Zr at 2.13 Å, 1 Ce at 2.25 Å, 4 Ba at 2.71–3.34 Å
Volume 409.2 Å³ per formula unit, formation energy -3.533 eV/atom

BaCe2S4
Space group I-42d (No. 122), 28 atoms in the conventional cell
Cell: a = 8.815 Å, c = 8.775 Å
Ba ×4; neighbours 8 S at 3.05–3.19 Å
Ce ×8; neighbours 8 S at 2.86–3.18 Å
S ×16; neighbours 4 Ce at 2.86–3.18 Å, 2 Ba at 3.05–3.19 Å
Volume 170.5 Å³ per formula unit, formation energy -2.456 eV/atom


## BaCe2GS5 (I4/mcm), G = Mn, Fe, Co and Zn (±0.03 eV per atom)

BaCe2MnS5: a 7.869 Å; c 13.737 Å; volume per formula unit 212.6 Å³; energy of formation -19.66 eV per formula unit. BaCe2FeS5: a 7.836 Å; c 13.574 Å; volume per formula unit 208.4 Å³; energy of formation -18.51 eV per formula unit. BaCe2CoS5: a 7.829 Å; c 13.516 Å; volume per formula unit 207.1 Å³; energy of formation -18.41 eV per formula unit. BaCe2ZnS5: a 7.853 Å; c 13.579 Å; volume per formula unit 209.4 Å³; energy of formation -19.49 eV per formula unit.


## NaCaCeBiO6 polymorphs (±6 kJ/mol)

a) P-4n2, 142.4 Å³ per formula unit, energy above the lowest 47.4 kJ/mol; a = 5.792 Å, c = 8.489 Å
   Na: 8 O at 2.66–2.90 Å
   Ca: 8 O at 2.46–2.90 Å
   Ce: 6 O at 2.18–2.21 Å
   Bi: 6 O at 2.07 Å
   O: 1 Bi at 2.07 Å, 1 Ce at 2.18–2.21 Å, 1 to 2 Na at 2.66–2.90 Å, 1 to 2 Ca at 2.46–2.90 Å

b) F-43m, 150.4 Å³ per formula unit, energy above the lowest 143.8 kJ/mol; a = 8.442 Å
   Na: 12 O at 2.99 Å
   Ca: 12 O at 2.99 Å
   Ce: 6 O at 2.17 Å
   Bi: 6 O at 2.05 Å
   O: 1 Bi at 2.05 Å, 1 Ce at 2.17 Å, 2 Ca at 2.99 Å, 2 Na at 2.99 Å

c) P-1, 140.8 Å³ per formula unit, energy above the lowest 0.0 kJ/mol; a = 8.196 Å, b = 8.289 Å, c = 8.290 Å, α = 89.8 °, β = 90.0 °, γ = 90.0 °
   Na: 8 to 10 O at 2.43–3.03 Å
   Ca: 6 O at 2.32–2.55 Å
   Ce: 6 O at 2.20–2.25 Å
   Bi: 6 O at 2.07–2.11 Å
   O: 1 Bi at 2.07–2.11 Å, 1 Ce at 2.20–2.25 Å, 0 to 2 Ca at 2.32–2.55 Å, 1 to 2 Na at 2.43–3.03 Å


## CeBi polymorphs (±1.3 kJ/mol)

A) P4/mmm, 60.2 Å³ per formula unit, relative energy 39.9 kJ/mol; a = 4.164 Å, c = 3.471 Å
   Ce (0.500, 0.500, 0.500): 8 Bi at 3.42 Å, 6 Ce at 3.47–4.16 Å
   Bi (0.000, 0.000, 0.000): 8 Ce at 3.42 Å, 2 Bi at 3.47 Å
B) Fm-3m, 68.4 Å³ per formula unit, relative energy 0.0 kJ/mol; a = 6.493 Å
   Ce (0.500, 0.500, 0.000): 6 Bi at 3.25 Å, 12 Ce at 4.59 Å
   Bi (0.000, 0.000, 0.500): 6 Ce at 3.25 Å
C) Pm-3m, 61.2 Å³ per formula unit, relative energy 46.7 kJ/mol; a = 3.940 Å
   Ce (0.500, 0.500, 0.500): 8 Bi at 3.41 Å, 6 Ce at 3.94 Å
   Bi (0.000, 0.000, 0.000): 8 Ce at 3.41 Å


## Mg6CeBi polymorphs (±1.2 kcal/mol)

A) Pm, 201.9 Å³ per formula unit, energy above the lowest 0.0 kcal/mol; a = 6.521 Å, b = 4.933 Å, c = 6.618 Å, β = 108.5 °
   Ce (0.135, 0.000, 0.409): 12 Mg at 3.23–4.21 Å, 2 Bi at 3.33 Å, 2 Ce at 4.93 Å
   Mg (0.156, 0.000, 0.921): 6 Mg at 2.95–3.52 Å, 2 Ce at 3.27–3.35 Å, 2 Bi at 3.36 Å
   Mg (0.680, 0.000, 0.794): 7 Mg at 2.95–3.37 Å, 2 Bi at 3.06 Å, 2 Ce at 3.66–4.21 Å
   Mg (0.614, 0.000, 0.278): 9 Mg at 2.98–3.37 Å, 2 Ce at 3.23–3.49 Å
   Mg (0.342, 0.500, 0.193): 7 Mg at 2.98–3.49 Å, 2 Bi at 3.19–3.46 Å, 2 Ce at 3.34 Å
   Mg (0.839, 0.500, 0.097): 8 Mg at 3.14–3.49 Å, 1 Bi at 3.16 Å, 2 Ce at 3.40 Å
   Mg (0.844, 0.500, 0.581): 9 Mg at 3.19–3.52 Å, 2 Bi at 3.38–3.40 Å, 2 Ce at 3.52 Å
   Bi (0.390, 0.500, 0.728): 9 Mg at 3.06–3.46 Å, 2 Ce at 3.33 Å

B) Amm2, 202.5 Å³ per formula unit, energy above the lowest 2.0 kcal/mol; a = 5.274 Å, b = 6.395 Å, c = 12.010 Å
   Ce (0.000, 0.000, 0.176): 2 Bi at 3.20 Å, 10 Mg at 3.30–3.44 Å
   Mg (0.000, 0.249, 0.422): 8 Mg at 3.17–3.28 Å, 2 Bi at 3.36–3.44 Å, 2 Ce at 3.36–3.44 Å
   Mg (0.500, 0.755, 0.070): 6 Mg at 3.13–3.27 Å, 2 Ce at 3.32 Å, 2 Bi at 3.32 Å
   Mg (0.500, 0.000, 0.341): 8 Mg at 3.19–3.23 Å, 2 Ce at 3.30 Å
   Mg (0.500, 0.500, 0.330): 8 Mg at 3.20–3.28 Å, 2 Bi at 3.27 Å
   Bi (0.000, 0.500, 0.169): 2 Ce at 3.20 Å, 10 Mg at 3.27–3.44 Å


## Crystal structure (±5 kJ/mol per atom)

Mg6CeBi
Space group Pm (No. 6), 8 atoms in the conventional cell
Cell: a = 6.521 Å, b = 4.933 Å, c = 6.618 Å, β = 108.45 °
Ce ×1 at 0.1353 0.0000 0.4085
Mg ×1 at 0.1561 0.0000 0.9214
Mg ×1 at 0.6803 0.0000 0.7936
Mg ×1 at 0.6141 0.0000 0.2780
Mg ×1 at 0.3423 0.5000 0.1928
Mg ×1 at 0.8388 0.5000 0.0969
Mg ×1 at 0.8436 0.5000 0.5808
Bi ×1 at 0.3896 0.5000 0.7280
Volume 201.9 Å³ per formula unit, formation energy -109 kJ/mol


## Mg14CeBi polymorphs (±2 kcal/mol)

1) Amm2, 385.1 Å³ per formula unit, relative energy 0.0 kcal/mol; a = 10.504 Å, b = 6.423 Å, c = 11.415 Å
   Ce: 2 Bi at 3.21 Å, 10 Mg at 3.27–3.32 Å
   Mg: 8 to 12 Mg at 3.12–3.35 Å, 0 to 2 Bi at 3.21–3.34 Å, 0 to 2 Ce at 3.27–3.32 Å
   Bi: 2 Ce at 3.21 Å, 10 Mg at 3.21–3.34 Å
2) P-6m2, 386.8 Å³ per formula unit, relative energy 13.8 kcal/mol; a = 6.531 Å, c = 10.469 Å
   Ce: 12 Mg at 3.26 Å
   Mg: 10 to 12 Mg at 3.12–3.42 Å, 0 to 2 Ce at 3.26 Å, 0 to 2 Bi at 3.20–3.27 Å
   Bi: 12 Mg at 3.20–3.27 Å